Relaxed crystal structures (calculated, ±3 kJ/mol per atom)

### La7SmV8O24
Space group P1 (No. 1), 40 atoms in the conventional cell
Cell: a = 7.733 Å, b = 7.855 Å, c = 7.858 Å, α = 89.21 °, β = 89.92 °, γ = 89.86 °
La ×1 at 0.0006 0.0221 0.5168; neighbours 12 O at 2.41–3.33 Å
La ×1 at 0.9998 0.5159 0.5230; neighbours 12 O at 2.41–3.31 Å
La ×1 at 0.5001 0.9763 0.4830; neighbours 12 O at 2.42–3.33 Å
La ×1 at 0.4998 0.4842 0.4774; neighbours 12 O at 2.42–3.32 Å
La ×1 at 0.0000 0.5271 0.0157; neighbours 12 O at 2.43–3.35 Å
La ×1 at 0.4996 0.9850 0.9749; neighbours 12 O at 2.42–3.34 Å
La ×1 at 0.5000 0.4734 0.9849; neighbours 10 O at 2.42–3.13 Å
Sm ×1 at 0.9999 0.0197 0.0314; neighbours 10 O at 2.36–3.24 Å
V ×1 at 0.7508 0.7518 0.2486; neighbours 6 O at 1.97–2.05 Å
V ×1 at 0.7510 0.2500 0.2496; neighbours 6 O at 1.97–2.06 Å
V ×1 at 0.2491 0.7517 0.2487; neighbours 6 O at 1.97–2.05 Å
V ×1 at 0.2491 0.2501 0.2495; neighbours 6 O at 1.97–2.05 Å
V ×1 at 0.7507 0.7507 0.7504; neighbours 6 O at 1.97–2.06 Å
V ×1 at 0.7512 0.2477 0.7514; neighbours 6 O at 1.97–2.05 Å
V ×1 at 0.2494 0.7507 0.7506; neighbours 6 O at 1.98–2.05 Å
V ×1 at 0.2485 0.2481 0.7514; neighbours 6 O at 1.98–2.05 Å
O ×1 at 0.7097 0.7117 0.4953; neighbours 2 V at 1.99–2.06 Å, 4 La at 2.42–3.33 Å
O ×1 at 0.7904 0.2870 0.5051; neighbours 2 V at 1.98–2.06 Å, 4 La at 2.43–3.33 Å
O ×1 at 0.2904 0.7132 0.5042; neighbours 2 V at 1.99–2.05 Å, 4 La at 2.43–3.30 Å
O ×1 at 0.2101 0.2864 0.4960; neighbours 2 V at 1.98–2.05 Å, 4 La at 2.44–3.31 Å
O ×1 at 0.7962 0.7967 0.0037; neighbours 2 V at 1.98–2.06 Å, 1 Sm at 2.37 Å, 2 La at 2.64–2.73 Å
O ×1 at 0.7128 0.2092 0.9969; neighbours 2 V at 1.97–2.04 Å, 3 La at 2.42–3.35 Å, 1 Sm at 2.68 Å
O ×1 at 0.2031 0.7956 0.9947; neighbours 2 V at 1.99–2.05 Å, 1 Sm at 2.38 Å, 2 La at 2.64–2.74 Å
O ×1 at 0.2869 0.2106 0.0046; neighbours 2 V at 1.97–2.03 Å, 3 La at 2.43–3.33 Å, 1 Sm at 2.69 Å
O ×1 at 0.0001 0.7075 0.2813; neighbours 2 V at 1.97 Å, 3 La at 2.41–3.11 Å, 1 Sm at 3.12 Å
O ×1 at 0.0001 0.2769 0.2028; neighbours 2 V at 1.97 Å, 3 La at 2.44–3.16 Å, 1 Sm at 2.44 Å
O ×1 at 0.5000 0.7933 0.2179; neighbours 2 V at 1.98 Å, 4 La at 2.42–3.15 Å
O ×1 at 0.5001 0.2224 0.2924; neighbours 2 V at 1.98 Å, 4 La at 2.43–3.14 Å
O ×1 at 0.9996 0.7755 0.7025; neighbours 2 V at 1.97 Å, 3 La at 2.41–3.12 Å, 1 Sm at 3.24 Å
O ×1 at 0.0003 0.1972 0.7863; neighbours 2 V at 1.98 Å, 1 Sm at 2.36 Å, 3 La at 2.54–3.23 Å
O ×1 at 0.4996 0.7202 0.7974; neighbours 2 V at 1.98 Å, 4 La at 2.42–3.16 Å
O ×1 at 0.5004 0.2923 0.7219; neighbours 2 V at 1.98 Å, 4 La at 2.43–3.13 Å
O ×1 at 0.7912 0.0046 0.2867; neighbours 2 V at 1.97–2.04 Å, 3 La at 2.43–3.34 Å, 1 Sm at 2.57 Å
O ×1 at 0.7135 0.4970 0.2106; neighbours 2 V at 1.98–2.05 Å, 4 La at 2.43–3.31 Å
O ×1 at 0.2085 0.9963 0.2847; neighbours 2 V at 1.97–2.03 Å, 3 La at 2.44–3.32 Å, 1 Sm at 2.57 Å
O ×1 at 0.2871 0.5054 0.2115; neighbours 2 V at 1.98–2.05 Å, 4 La at 2.44–3.30 Å
O ×1 at 0.7103 0.9950 0.7091; neighbours 2 V at 1.97–2.04 Å, 3 La at 2.42–2.71 Å
O ×1 at 0.7881 0.5033 0.7897; neighbours 2 V at 1.98–2.05 Å, 4 La at 2.43–3.32 Å
O ×1 at 0.2911 0.0038 0.7100; neighbours 2 V at 1.98–2.04 Å, 3 La at 2.42–2.72 Å
O ×1 at 0.2107 0.4947 0.7877; neighbours 2 V at 1.98–2.05 Å, 4 La at 2.44–3.31 Å
Volume 477.3 Å³ per formula unit, formation energy -12605 kJ/mol

---

### La7SmV8O20
Space group P1 (No. 1), 144 atoms in the conventional cell
Cell: a = 10.886 Å, b = 10.926 Å, c = 17.635 Å, α = 72.04 °, β = 72.15 °, γ = 89.88 °
La: neighbours 9 to 10 O at 2.30–3.35 Å
Sm: neighbours 9 O at 2.25–3.18 Å
V: neighbours 3 to 6 O at 1.92–2.51 Å, 0 to 1 V at 2.50 Å
O: neighbours 2 to 3 V at 1.92–2.51 Å, 1 to 4 La at 2.30–3.35 Å, 0 to 2 Sm at 2.25–3.18 Å
Volume 472.3 Å³ per formula unit, formation energy -10112 kJ/mol

---

### Sr3La4O9
Space group Cc (No. 9), 64 atoms in the conventional cell
Cell: a = 11.687 Å, b = 7.281 Å, c = 13.324 Å, β = 114.96 °
Sr ×4 at 0.4726 0.9285 0.4497; neighbours 7 O at 2.55–2.81 Å
Sr ×4 at 0.8839 0.3457 0.1717; neighbours 7 O at 2.45–2.86 Å
Sr ×4 at 0.2932 0.5724 0.5020; neighbours 7 O at 2.51–2.75 Å
La ×4 at 0.1676 0.8699 0.8778; neighbours 6 O at 2.32–2.53 Å
La ×4 at 0.6299 0.8080 0.7247; neighbours 8 O at 2.38–3.02 Å
La ×4 at 0.3821 0.6496 0.7846; neighbours 7 O at 2.36–2.91 Å
La ×4 at 0.1001 0.1272 0.0816; neighbours 6 O at 2.36–2.51 Å
O ×4 at 0.6100 0.6811 0.9018; neighbours 4 La at 2.42–2.63 Å, 1 Sr at 2.68 Å
O ×4 at 0.3540 0.6453 0.3436; neighbours 2 La at 2.36–2.45 Å, 3 Sr at 2.55–2.86 Å
O ×4 at 0.9115 0.6506 0.1077; neighbours 2 La at 2.38–2.91 Å, 3 Sr at 2.45–2.56 Å
O ×4 at 0.6483 0.6800 0.5519; neighbours 3 La at 2.38–2.58 Å, 2 Sr at 2.54–2.64 Å
O ×4 at 0.3847 0.7421 0.9732; neighbours 3 La at 2.46–2.59 Å, 3 Sr at 2.62–2.75 Å
O ×4 at 0.4946 0.5313 0.1941; neighbours 4 La at 2.41–2.87 Å, 2 Sr at 2.58–2.75 Å
O ×4 at 0.2755 0.9522 0.7649; neighbours 4 La at 2.41–3.02 Å, 2 Sr at 2.58–2.71 Å
O ×4 at 0.0933 0.4274 0.3287; neighbours 2 La at 2.32–2.51 Å, 3 Sr at 2.53–2.71 Å
O ×4 at 0.1820 0.4274 0.1297; neighbours 3 La at 2.36–2.52 Å, 2 Sr at 2.54–2.81 Å
Volume 257.0 Å³ per formula unit, formation energy -5292 kJ/mol

---

### SrLa2O4
Space group Fd-3m (No. 227), 56 atoms in the conventional cell, origin choice 2
Cell: a = 10.287 Å
Sr ×8 at 0.6250 0.1250 0.1250; neighbours 4 O at 2.48 Å
La ×16 at 0.7500 0.7500 0.0000; neighbours 6 O at 2.44 Å
O ×32 at 0.7639 0.2639 0.2639; neighbours 3 La at 2.44 Å, 1 Sr at 2.48 Å
Volume 136.1 Å³ per formula unit, formation energy -2327 kJ/mol